Polymorphs of Li3OsN2 (computed, ±7 meV/atom)

1) P2_1/c, 88.6 Å³ per formula unit, energy above the lowest 114 meV/atom
   Li: 1 to 4 N at 2.00–2.23 Å
   Os: 2 N at 1.77–1.83 Å
   N: 1 Os at 1.77–1.83 Å, 2 to 4 Li at 2.00–2.23 Å, 0 to 1 N at 1.29 Å
2) C2, 65.8 Å³ per formula unit, energy above the lowest 0 meV/atom
   Li: 2 to 4 N at 1.88–2.51 Å
   Os: 3 to 4 N at 1.81–2.07 Å, 1 Os at 2.65 Å
   N: 0 to 2 Os at 1.81–2.07 Å, 3 to 6 Li at 1.88–2.51 Å

* * *

Polymorphs of Li3PO4 (±5 kJ/mol)

a) Pnma, 77.1 Å³ per formula unit, relative energy 2.0 kJ/mol
   Li: 4 O at 1.91–1.98 Å
   Li: 4 O at 1.92–2.01 Å
   P: 4 O at 1.54 Å
   O: 1 P at 1.54 Å, 3 Li at 1.91 Å
   O: 1 P at 1.54 Å, 3 Li at 1.93–1.98 Å
   O: 1 P at 1.54 Å, 3 Li at 1.93–2.01 Å

b) Pmn2_1, 75.7 Å³ per formula unit, relative energy 0.0 kJ/mol
   Li: 4 O at 1.94–2.00 Å
   Li: 4 O at 1.90–1.95 Å
   P: 4 O at 1.54 Å
   O: 1 P at 1.54 Å, 3 Li at 1.94–2.00 Å
   O: 1 P at 1.54 Å, 3 Li at 1.94–1.98 Å
   O: 1 P at 1.54 Å, 3 Li at 1.90–1.94 Å

* * *

Polymorphs of Li3Rh (±3 kJ/mol)

A) P6_3/mmc, 54.0 Å³ per formula unit, energy above the lowest 0.0 kJ/mol
   Li: 8 Li at 2.52–2.79 Å, 4 Rh at 2.65 Å
   Rh: 12 Li at 2.65 Å

B) Fm-3m, 53.5 Å³ per formula unit, energy above the lowest 0.8 kJ/mol
   Li: 10 Li at 2.59–2.99 Å, 4 Rh at 2.59 Å
   Li: 8 Li at 2.59 Å, 6 Rh at 2.99 Å
   Rh: 14 Li at 2.59–2.99 Å

* * *

Polymorphs of Li3Sb

A) Fm-3m, 68.6 Å³ per formula unit, relative energy 0.3 kJ/mol; a = 6.499 Å
   Li (0.000, 0.500, 0.500): 8 Li at 2.81 Å, 6 Sb at 3.25 Å
   Li (0.750, 0.750, 0.250): 4 Li at 2.81 Å, 4 Sb at 2.81 Å
   Sb (0.000, 0.000, 0.500): 14 Li at 2.81–3.25 Å

B) P6_3/mmc, 77.2 Å³ per formula unit, relative energy 0.0 kJ/mol; a = 4.643 Å, c = 8.265 Å
   Li (0.333, 0.667, 0.912): 7 Li at 2.69–3.05 Å, 4 Sb at 2.79–3.00 Å
   Li (0.000, 0.000, 0.250): 3 Sb at 2.68 Å, 6 Li at 3.00 Å
   Sb (0.667, 0.333, 0.750): 11 Li at 2.68–3.00 Å